## Bond lengths by coordination number (calculated)

bond,neighbours,"average length, median (Å)","average length, middle 80% (Å)",crystals,example
Sc(III)–Br,6,2.62,2.61–2.65,17,Rb2AgScBr6

* * *

bond  neighbours  average length, median (Å)  average length, middle 80% (Å)  crystals  example
Sc–F  6           2.01                        1.99–2.02                       69        K2ScInF6
Sc–F  7           2.07                        2.06–2.09                       5         KSc2F7